# Crystal structures (calculated, from a machine-learned potential, ±1.2 kcal/mol per atom)

BaCaNi4O12
Space group P4/mmm (No. 123), 18 atoms in the conventional cell
Cell: a = 5.373 Å, c = 7.518 Å
Ba ×1 at 0.5000 0.5000 0.0000
Ca ×1 at 0.0000 0.0000 0.5000
Ni ×4 at 0.0000 0.5000 0.7498
O ×8 at 0.2398 0.2398 0.7331
O ×2 at 0.0000 0.5000 0.5000
O ×2 at 0.0000 0.5000 0.0000
Volume 217.0 Å³ per formula unit, formation energy -319 kcal/mol

Ta4NiP
Space group P4/mcc (No. 124), 12 atoms in the conventional cell
Cell: a = 6.112 Å, c = 4.934 Å
Ta ×8 at 0.6621 0.1617 0.5000
Ni ×2 at 0.0000 0.0000 0.2500
P ×2 at 0.5000 0.5000 0.2500
Volume 92.2 Å³ per formula unit, formation energy -71 kcal/mol

KBaPrBiO6
Space group F-43m (No. 216), 40 atoms in the conventional cell
Cell: a = 8.529 Å
K ×4 at 0.0000 0.0000 0.5000
Ba ×4 at 0.5000 0.0000 0.5000
Pr ×4 at 0.2500 0.2500 0.2500
Bi ×4 at 0.2500 0.7500 0.2500
O ×24 at 0.9940 0.2500 0.2500
Volume 155.1 Å³ per formula unit, formation energy -533 kcal/mol

Cs3GaSe3
Space group P2_1/c (No. 14), 28 atoms in the conventional cell
Cell: a = 8.476 Å, b = 13.520 Å, c = 11.094 Å, β = 126.48 °
Cs ×4 at 0.1440 0.9200 0.8835
Cs ×4 at 0.3733 0.1894 0.0860
Cs ×4 at 0.1209 0.6284 0.9869
Ga ×4 at 0.4302 0.9419 0.3388
Se ×4 at 0.3647 0.3929 0.8914
Se ×4 at 0.1462 0.6614 0.6925
Se ×4 at 0.6126 0.5582 0.7386
Volume 255.6 Å³ per formula unit, formation energy -213 kcal/mol

Ba2NbO
Space group I4mm (No. 107), 8 atoms in the conventional cell
Cell: a = 4.000 Å, c = 14.174 Å
Ba ×2 at 0.0000 0.0000 0.8605
Ba ×2 at 0.5000 0.5000 0.0681
Nb ×2 at 0.5000 0.5000 0.7187
O ×2 at 0.5000 0.5000 0.8531
Volume 113.4 Å³ per formula unit, formation energy -65 kcal/mol

C3H6F3N3O2S
Space group Pnma (No. 62), 72 atoms in the conventional cell
Cell: a = 11.888 Å, b = 8.488 Å, c = 7.669 Å
H ×8 at 0.2247 0.3923 0.7129
H ×8 at 0.7398 0.5944 0.5116
H ×8 at 0.1527 0.5032 0.1477
C ×8 at 0.2939 0.3961 0.6201
C ×4 at 0.0510 0.7500 0.6043
S ×4 at 0.4900 0.2500 0.6042
N ×4 at 0.4837 0.7500 0.6216
N ×4 at 0.4284 0.2500 0.2936
N ×4 at 0.8584 0.2500 0.8600
O ×8 at 0.5378 0.1040 0.6575
F ×8 at 0.4000 0.3770 0.0393
F ×4 at 0.4439 0.7500 0.9406
Volume 193.5 Å³ per formula unit, formation energy -219 kcal/mol

Be2IrRh
Space group C2/m (No. 12), 8 atoms in the conventional cell
Cell: a = 7.237 Å, b = 2.710 Å, c = 4.697 Å, β = 102.53 °
Be ×4 at 0.2502 0.5000 0.2524
Ir ×2 at 0.5000 0.0000 0.5000
Rh ×2 at 0.5000 0.5000 0.0000
Volume 45.0 Å³ per formula unit, formation energy -31 kcal/mol

MgTi4O8
Space group Cm (No. 8), 26 atoms in the conventional cell
Cell: a = 9.647 Å, b = 2.993 Å, c = 10.765 Å, β = 90.72 °
Mg ×2 at 0.2816 0.0000 0.2525
Ti ×2 at 0.3821 0.5000 0.0097
Ti ×2 at 0.1352 0.0000 0.9027
Ti ×2 at 0.3708 0.5000 0.4649
Ti ×2 at 0.1312 0.0000 0.5870
O ×2 at 0.2302 0.0000 0.4248
O ×2 at 0.2607 0.5000 0.6142
O ×2 at 0.2752 0.5000 0.8748
O ×2 at 0.2633 0.0000 0.0759
O ×2 at 0.3993 0.5000 0.2893
O ×2 at 0.0671 0.0000 0.7500
O ×2 at 0.0196 0.5000 0.9823
O ×2 at 0.0002 0.5000 0.5218
Volume 155.4 Å³ per formula unit, formation energy -897 kcal/mol